Crystal structure (computed, machine-learned potential, ±0.05 eV per atom)

### HfCo2Al
Space group Fm-3m (No. 225), 16 atoms in the conventional cell
Cell: a = 6.019 Å
Hf ×4 at 0.0000 0.5000 0.0000
Al ×4 at 0.5000 0.5000 0.0000
Co ×8 at 0.7500 0.2500 0.2500
Volume 54.5 Å³ per formula unit, formation energy −2.36 eV per formula unit
Same arrangement of atoms: YRh2Ga, TmWTc2, MgLuPd2, DyYRh2